Crystal structures of EuNbO3 (calculated, from a machine-learned potential, ±7 meV/atom)

A) Imma, 64.3 Å³ per formula unit, energy above the lowest 0 meV/atom
   Eu: 12 O at 2.58–3.11 Å
   Nb: 6 O at 2.02 Å
   O: 2 Nb at 2.02 Å, 4 Eu at 2.58–3.11 Å
   O: 2 Nb at 2.02 Å, 4 Eu at 2.68–2.99 Å
B) Pm-3m, 64.7 Å³ per formula unit, energy above the lowest 5 meV/atom
   Eu: 12 O at 2.84 Å
   Nb: 6 O at 2.01 Å
   O: 2 Nb at 2.01 Å, 4 Eu at 2.84 Å

---

Relaxed crystal structures (±5 kJ/mol per atom)

### NaEuTiNbO6F
Space group Ima2 (No. 46), 44 atoms in the conventional cell
Cell: a = 7.044 Å, b = 10.109 Å, c = 7.553 Å
Na ×4 at 0.5000 0.5000 0.0307; neighbours 2 F at 2.20 Å, 6 O at 2.47–2.95 Å
Eu ×4 at 0.2500 0.2612 0.7370; neighbours 2 F at 2.26 Å, 6 O at 2.40–2.70 Å
Ti ×4 at 0.0000 0.5000 0.4908; neighbours 6 O at 1.93–1.97 Å
Nb ×4 at 0.7500 0.2401 0.2731; neighbours 6 O at 1.83–2.24 Å
O ×4 at 0.2500 0.0777 0.9975; neighbours 2 Ti at 1.93 Å, 2 Eu at 2.43–2.70 Å
O ×4 at 0.7500 0.1754 0.4996; neighbours 2 Nb at 1.83–2.24 Å, 2 Na at 2.51 Å
O ×8 at 0.9579 0.3698 0.3049; neighbours 1 Ti at 1.95 Å, 1 Nb at 1.98 Å, 1 Na at 2.47 Å, 1 Eu at 2.50 Å
O ×8 at 0.0455 0.8722 0.1823; neighbours 1 Nb at 1.96 Å, 1 Ti at 1.97 Å, 1 Eu at 2.40 Å, 1 Na at 2.95 Å
F ×4 at 0.2500 0.3728 0.9965; neighbours 2 Na at 2.20 Å, 2 Eu at 2.26 Å
Volume 134.5 Å³ per formula unit, formation energy -3374 kJ/mol

---

### Mn2Si5N8
Space group Pbca (No. 61), 120 atoms in the conventional cell
Cell: a = 9.527 Å, b = 13.319 Å, c = 10.414 Å
Mn ×8 at 0.8689 0.5055 0.8974; neighbours 5 N at 2.23–2.37 Å
Mn ×8 at 0.9420 0.5792 0.6197; neighbours 4 N at 2.13–2.47 Å
Si ×8 at 0.7838 0.3523 0.5948; neighbours 4 N at 1.69–1.77 Å
Si ×8 at 0.7725 0.2251 0.8297; neighbours 4 N at 1.70–1.78 Å
Si ×8 at 0.0389 0.3477 0.7449; neighbours 4 N at 1.69–1.74 Å
Si ×8 at 0.0098 0.2838 0.0145; neighbours 4 N at 1.67–1.76 Å
Si ×8 at 0.8412 0.4544 0.1648; neighbours 4 N at 1.71–1.75 Å
N ×8 at 0.7264 0.5228 0.0676; neighbours 2 Si at 1.69–1.75 Å, 2 Mn at 2.17–2.24 Å
N ×8 at 0.9485 0.3966 0.0564; neighbours 2 Si at 1.67–1.71 Å, 2 Mn at 2.23–2.33 Å
N ×8 at 0.7289 0.3857 0.2585; neighbours 2 Si at 1.70 Å, 2 Mn at 2.23–2.25 Å
N ×8 at 0.0459 0.4747 0.7420; neighbours 2 Si at 1.69–1.73 Å, 2 Mn at 2.13–2.37 Å
N ×8 at 0.8805 0.1977 0.9645; neighbours 3 Si at 1.76–1.78 Å, 1 Mn at 2.47 Å
N ×8 at 0.1180 0.2829 0.6192; neighbours 3 Si at 1.74 Å
N ×8 at 0.8634 0.3132 0.7376; neighbours 3 Si at 1.74 Å
N ×8 at 0.1175 0.3016 0.8835; neighbours 3 Si at 1.72–1.74 Å
Volume 165.2 Å³ per formula unit, formation energy -1469 kJ/mol

---

Crystal structures of BaSrEuNbO6 (±6 kJ/mol)

1) P-1, 147.5 Å³ per formula unit, relative energy 0.0 kJ/mol
   Ba: 12 O at 2.68–3.54 Å
   Sr: 10 O at 2.55–3.38 Å
   Eu: 6 O at 2.27–2.30 Å
   Nb: 6 O at 1.98–2.01 Å
   O: 1 Nb at 1.98–2.01 Å, 1 Eu at 2.27–2.30 Å, 1 to 2 Sr at 2.55–3.38 Å, 2 Ba at 2.68–3.54 Å

2) F-43m, 150.5 Å³ per formula unit, relative energy 38.7 kJ/mol
   Ba: 12 O at 2.99 Å
   Sr: 12 O at 2.99 Å
   Eu: 6 O at 2.24 Å
   Nb: 6 O at 1.98 Å
   O: 1 Nb at 1.98 Å, 1 Eu at 2.24 Å, 2 Sr at 2.99 Å, 2 Ba at 2.99 Å

3) P222, 147.8 Å³ per formula unit, relative energy 3.2 kJ/mol
   Ba: 12 O at 2.70–3.42 Å
   Sr: 8 to 12 O at 2.52–3.36 Å
   Eu: 6 O at 2.26–2.29 Å
   Nb: 6 O at 1.97–2.00 Å
   O: 1 Nb at 1.97–2.00 Å, 1 Eu at 2.26–2.29 Å, 1 to 3 Ba at 2.70–3.42 Å, 1 to 3 Sr at 2.52–3.36 Å

---

Relaxed crystal structures (±0.03 eV per atom)

### CaEuNbWO6
Space group F-43m (No. 216), 40 atoms in the conventional cell
Cell: a = 7.951 Å
Ca ×4; neighbours 12 O at 2.81 Å
Eu ×4; neighbours 12 O at 2.81 Å
Nb ×4; neighbours 6 O at 2.00 Å
W ×4; neighbours 6 O at 1.97 Å
O ×24; neighbours 1 W at 1.97 Å, 1 Nb at 2.00 Å, 2 Ca at 2.81 Å, 2 Eu at 2.81 Å
Volume 125.7 Å³ per formula unit, formation energy -27.77 eV per formula unit

### CaEuZrNbO6
Space group F-43m (No. 216), 40 atoms in the conventional cell
Cell: a = 8.109 Å
Ca ×4; neighbours 12 O at 2.87 Å
Eu ×4; neighbours 12 O at 2.87 Å
Zr ×4; neighbours 6 O at 2.06 Å
Nb ×4; neighbours 6 O at 2.00 Å
O ×24; neighbours 1 Nb at 2.00 Å, 1 Zr at 2.06 Å, 2 Eu at 2.87 Å, 2 Ca at 2.87 Å
Volume 133.3 Å³ per formula unit, formation energy -32.47 eV per formula unit

---

Crystal structures of NaEuTiNbO6F (±7 meV/atom)

a) P222_1, 134.4 Å³ per formula unit, energy above the lowest 0 meV/atom
   Na: 2 F at 2.18 Å, 6 O at 2.46–2.77 Å
   Eu: 2 F at 2.26 Å, 6 O at 2.42–2.57 Å
   Ti: 6 O at 1.87–2.06 Å
   Nb: 6 O at 1.89–2.07 Å
   O: 0 to 2 Nb at 1.89–2.07 Å, 0 to 2 Na at 2.46–2.77 Å, 0 to 2 Ti at 1.87–2.06 Å, 0 to 2 Eu at 2.42–2.57 Å
   F: 2 Na at 2.18 Å, 2 Eu at 2.26 Å

b) Ima2, 134.5 Å³ per formula unit, energy above the lowest 0 meV/atom
   Na: 2 F at 2.20 Å, 6 O at 2.47–2.95 Å
   Eu: 2 F at 2.26 Å, 6 O at 2.40–2.70 Å
   Ti: 6 O at 1.93–1.97 Å
   Nb: 6 O at 1.83–2.24 Å
   O: 0 to 2 Ti at 1.93–1.97 Å, 0 to 2 Eu at 2.40–2.70 Å, 0 to 2 Nb at 1.83–2.24 Å, 0 to 2 Na at 2.47–2.95 Å
   F: 2 Na at 2.20 Å, 2 Eu at 2.26 Å

---

Relaxed crystal structures (±0.03 eV/atom)

SrNdEuNbO6
Space group P-1 (No. 2), 20 atoms in the conventional cell
Cell: a = 5.824 Å, b = 5.970 Å, c = 8.303 Å, α = 89.98 °, β = 89.68 °, γ = 90.00 °
Sr ×2 at 0.4885 0.0451 0.2514; neighbours 8 O at 2.49–2.98 Å
Nd ×1 at 0.0000 0.0000 0.0000; neighbours 6 O at 2.32 Å
Nd ×1 at 0.5000 0.5000 0.5000; neighbours 6 O at 2.31–2.33 Å
Eu ×2 at 0.9874 0.4553 0.7511; neighbours 8 O at 2.48–2.99 Å
Nb ×1 at 0.0000 0.0000 0.5000; neighbours 6 O at 1.99–2.01 Å
Nb ×1 at 0.5000 0.5000 0.0000; neighbours 6 O at 1.99–2.01 Å
O ×2 at 0.7739 0.6883 0.9519; neighbours 1 Nb at 1.99 Å, 1 Nd at 2.32 Å, 2 Eu at 2.50–2.96 Å, 1 Sr at 2.78 Å
O ×2 at 0.8164 0.7260 0.5556; neighbours 1 Nb at 2.01 Å, 1 Nd at 2.33 Å, 2 Eu at 2.50–2.99 Å, 1 Sr at 2.75 Å
O ×2 at 0.3164 0.7739 0.0549; neighbours 1 Nb at 2.01 Å, 1 Nd at 2.33 Å, 2 Sr at 2.51–2.98 Å, 1 Eu at 2.75 Å
O ×2 at 0.2753 0.8129 0.4541; neighbours 1 Nb at 1.99 Å, 1 Nd at 2.31 Å, 2 Sr at 2.50–2.94 Å, 1 Eu at 2.80 Å
O ×2 at 0.0940 0.0361 0.7292; neighbours 1 Nb at 2.00 Å, 1 Nd at 2.32 Å, 1 Sr at 2.49 Å, 1 Eu at 2.58 Å
O ×2 at 0.4035 0.5344 0.7709; neighbours 1 Nb at 2.00 Å, 1 Nd at 2.32 Å, 1 Eu at 2.48 Å, 1 Sr at 2.59 Å
Volume 144.3 Å³ per formula unit, formation energy -3.344 eV/atom

---

SrNdEuNbO6
Space group F-43m (No. 216), 40 atoms in the conventional cell
Cell: a = 8.456 Å
Sr ×4 at 0.7500 0.7500 0.7500; neighbours 12 O at 2.99 Å
Nd ×4 at 0.5000 0.0000 0.5000; neighbours 6 O at 2.26 Å
Eu ×4 at 0.7500 0.7500 0.2500; neighbours 12 O at 2.99 Å
Nb ×4 at 0.0000 0.0000 0.5000; neighbours 6 O at 1.97 Å
O ×24 at 0.7330 0.5000 0.5000; neighbours 1 Nb at 1.97 Å, 1 Nd at 2.26 Å, 2 Sr at 2.99 Å, 2 Eu at 2.99 Å
Volume 151.1 Å³ per formula unit, formation energy -3.225 eV/atom

---

NdEuTiNbO6
Space group F-43m (No. 216), 40 atoms in the conventional cell
Cell: a = 7.901 Å
Nd ×4 at 0.5000 0.5000 0.5000; neighbours 12 O at 2.79 Å
Eu ×4 at 0.0000 0.5000 0.5000; neighbours 12 O at 2.79 Å
Ti ×4 at 0.7500 0.2500 0.2500; neighbours 6 O at 1.96 Å
Nb ×4 at 0.2500 0.7500 0.7500; neighbours 6 O at 1.99 Å
O ×24 at 0.5022 0.7500 0.7500; neighbours 1 Ti at 1.96 Å, 1 Nb at 1.99 Å, 2 Nd at 2.79 Å, 2 Eu at 2.79 Å
Volume 123.3 Å³ per formula unit, formation energy -3.223 eV/atom

---

EuNbO3
Space group Pm-3m (No. 221), 5 atoms in the conventional cell
Cell: a = 4.015 Å
Eu ×1 at 0.5000 0.5000 0.5000; neighbours 12 O at 2.84 Å
Nb ×1 at 0.0000 0.0000 0.0000; neighbours 6 O at 2.01 Å
O ×3 at 0.5000 0.0000 0.0000; neighbours 2 Nb at 2.01 Å, 4 Eu at 2.84 Å
Volume 64.7 Å³ per formula unit, formation energy -3.094 eV/atom

---

Eu3NbO7
Space group C222_1 (No. 20), 44 atoms in the conventional cell
Cell: a = 7.440 Å, b = 10.606 Å, c = 7.568 Å
Eu ×4 at 0.0031 0.0000 0.5000; neighbours 8 O at 2.33–2.66 Å
Eu ×8 at 0.7335 0.7673 0.2508; neighbours 7 O at 2.23–2.51 Å
Nb ×4 at 0.5003 0.0000 0.5000; neighbours 6 O at 1.96–2.00 Å
O ×8 at 0.6941 0.8763 0.5309; neighbours 1 Nb at 1.96 Å, 3 Eu at 2.32–2.66 Å
O ×8 at 0.3034 0.8767 0.5292; neighbours 1 Nb at 1.98 Å, 3 Eu at 2.32–2.60 Å
O ×4 at 0.0000 0.8715 0.2500; neighbours 4 Eu at 2.27–2.33 Å
O ×4 at 0.0000 0.1361 0.2500; neighbours 4 Eu at 2.23–2.38 Å
O ×4 at 0.0000 0.4380 0.2500; neighbours 2 Nb at 2.00 Å, 2 Eu at 2.51 Å
Volume 149.3 Å³ per formula unit, formation energy -3.371 eV/atom

---

EuNbO3
Space group Imma (No. 74), 20 atoms in the conventional cell
Cell: a = 5.657 Å, b = 7.985 Å, c = 5.696 Å
Eu ×4 at 0.5000 0.7500 0.0030; neighbours 12 O at 2.58–3.11 Å
Nb ×4 at 0.0000 0.0000 0.0000; neighbours 6 O at 2.02 Å
O ×4 at 0.0000 0.2500 0.0494; neighbours 2 Nb at 2.02 Å, 4 Eu at 2.58–3.11 Å
O ×8 at 0.2500 0.4743 0.7500; neighbours 2 Nb at 2.02 Å, 4 Eu at 2.68–2.99 Å
Volume 64.3 Å³ per formula unit, formation energy -3.099 eV/atom

---

Eu3NbO7
Space group P2_12_12_1 (No. 19), 44 atoms in the conventional cell
Cell: a = 7.430 Å, b = 7.502 Å, c = 10.672 Å
Eu ×4 at 0.0313 0.5093 0.2451; neighbours 7 O at 2.35–2.86 Å
Eu ×4 at 0.2031 0.7508 0.5184; neighbours 7 O at 2.23–2.57 Å
Eu ×4 at 0.2130 0.7456 0.9743; neighbours 8 O at 2.27–3.16 Å
Nb ×4 at 0.0032 0.9971 0.7490; neighbours 6 O at 1.91–2.04 Å
O ×4 at 0.0123 0.2621 0.3810; neighbours 4 Eu at 2.27–2.36 Å
O ×4 at 0.0317 0.2480 0.1169; neighbours 4 Eu at 2.23–2.39 Å
O ×4 at 0.0805 0.7516 0.7434; neighbours 2 Nb at 1.93–2.01 Å, 2 Eu at 2.57–2.65 Å
O ×4 at 0.1445 0.0457 0.6033; neighbours 1 Nb at 1.91 Å, 3 Eu at 2.34–3.16 Å
O ×4 at 0.1923 0.4650 0.6214; neighbours 1 Nb at 2.02 Å, 3 Eu at 2.33–2.45 Å
O ×4 at 0.1890 0.0356 0.8730; neighbours 1 Nb at 1.93 Å, 3 Eu at 2.37–2.86 Å
O ×4 at 0.2096 0.4628 0.8700; neighbours 1 Nb at 2.04 Å, 3 Eu at 2.34–2.40 Å
Volume 148.7 Å³ per formula unit, formation energy -3.365 eV/atom

---

Eu2Nb5O9
Space group P4/mmm (No. 123), 16 atoms in the conventional cell
Cell: a = 4.130 Å, c = 11.962 Å
Eu ×2 at 0.5000 0.5000 0.1691; neighbours 12 O at 2.76–2.92 Å
Nb ×1 at 0.0000 0.0000 0.0000; neighbours 6 O at 1.93–2.06 Å
Nb ×2 at 0.0000 0.0000 0.3354; neighbours 5 O at 2.07 Å, 4 Nb at 2.85 Å
Nb ×2 at 0.0000 0.5000 0.5000; neighbours 4 O at 2.06–2.13 Å, 4 Nb at 2.85 Å
O ×4 at 0.0000 0.5000 0.3220; neighbours 3 Nb at 2.07–2.13 Å, 2 Eu at 2.76 Å
O ×2 at 0.0000 0.0000 0.1611; neighbours 2 Nb at 1.93–2.09 Å, 4 Eu at 2.92 Å
O ×2 at 0.0000 0.5000 0.0000; neighbours 2 Nb at 2.06 Å, 4 Eu at 2.89 Å
O ×1 at 0.5000 0.5000 0.5000; neighbours 4 Nb at 2.06 Å
Volume 204.0 Å³ per formula unit, formation energy -2.776 eV/atom

---

Crystal structures of Sr2EuNbO6 (±1.5 kcal/mol)

1) Fm-3m, 147.8 Å³ per formula unit, energy above the lowest 14.8 kcal/mol
   Sr: 12 O at 2.97 Å
   Eu: 6 O at 2.23 Å
   Nb: 6 O at 1.97 Å
   O: 1 Nb at 1.97 Å, 1 Eu at 2.23 Å, 4 Sr at 2.97 Å
2) Pn-3, 144.0 Å³ per formula unit, energy above the lowest 0.0 kcal/mol
   Sr: 12 O at 2.94 Å
   Sr: 12 O at 2.51–3.38 Å
   Eu: 6 O at 2.27 Å
   Nb: 6 O at 1.99 Å
   O: 1 Nb at 1.99 Å, 1 Eu at 2.27 Å, 4 Sr at 2.51–3.38 Å

---

Crystal structures of CaNdEuSbO6 (±6 kJ/mol)

A) P-4n2, 141.9 Å³ per formula unit, relative energy 0.0 kJ/mol; a = 5.798 Å, c = 8.443 Å
   Ca (0.000, 0.500, 0.250): 8 O at 2.50–2.90 Å
   Nd (0.000, 0.000, 0.000): 6 O at 2.25–2.30 Å
   Eu (0.500, 0.000, 0.250): 8 O at 2.63–2.90 Å
   Sb (0.000, 0.000, 0.500): 6 O at 1.97 Å
   O (0.000, 0.000, 0.267): 1 Sb at 1.97 Å, 1 Nd at 2.25 Å, 2 Eu at 2.90 Å, 2 Ca at 2.90 Å
   O (0.344, 0.197, 0.990): 1 Sb at 1.98 Å, 1 Nd at 2.30 Å, 1 Ca at 2.50 Å, 1 Eu at 2.63 Å

B) F-43m, 147.6 Å³ per formula unit, relative energy 91.8 kJ/mol; a = 8.389 Å
   Ca (0.500, 0.000, 0.500): 12 O at 2.97 Å
   Nd (0.750, 0.750, 0.250): 6 O at 2.24 Å
   Eu (0.500, 0.500, 0.500): 12 O at 2.97 Å
   Sb (0.250, 0.750, 0.250): 6 O at 1.95 Å
   O (0.517, 0.750, 0.750): 1 Sb at 1.95 Å, 1 Nd at 2.24 Å, 2 Eu at 2.97 Å, 2 Ca at 2.97 Å

---

Crystal structures of NaNdEuWO6

1) F-43m, 146.3 Å³ per formula unit, relative energy 0.0 kJ/mol
   Na: 12 O at 2.96 Å
   Nd: 6 O at 2.27 Å
   Eu: 12 O at 2.96 Å
   W: 6 O at 1.91 Å
   O: 1 W at 1.91 Å, 1 Nd at 2.27 Å, 2 Eu at 2.96 Å, 2 Na at 2.96 Å
2) F-43m, 126.7 Å³ per formula unit, relative energy 47.7 kJ/mol
   Na: 6 O at 2.09 Å
   Nd: 12 O at 2.82 Å
   Eu: 12 O at 2.82 Å
   W: 6 O at 1.89 Å
   O: 1 W at 1.89 Å, 1 Na at 2.09 Å, 2 Nd at 2.82 Å, 2 Eu at 2.82 Å

---

Crystal structures of SrNdEuNbO6

1) F-43m, 151.1 Å³ per formula unit, energy above the lowest 114.6 kJ/mol; a = 8.456 Å
   Sr: 12 O at 2.99 Å
   Nd: 6 O at 2.26 Å
   Eu: 12 O at 2.99 Å
   Nb: 6 O at 1.97 Å
   O: 1 Nb at 1.97 Å, 1 Nd at 2.26 Å, 2 Sr at 2.99 Å, 2 Eu at 2.99 Å

2) P-1, 144.3 Å³ per formula unit, energy above the lowest 0.0 kJ/mol; a = 5.824 Å, b = 5.970 Å, c = 8.303 Å, α = 90.0 °, β = 89.7 °, γ = 90.0 °
   Sr: 8 O at 2.49–2.98 Å
   Nd: 6 O at 2.31–2.33 Å
   Eu: 8 O at 2.48–2.99 Å
   Nb: 6 O at 1.99–2.01 Å
   O: 1 Nb at 1.99–2.01 Å, 1 Nd at 2.31–2.33 Å, 1 to 2 Eu at 2.48–2.99 Å, 1 to 2 Sr at 2.49–2.98 Å